# Relaxed crystal structures (calculated, ±3 kJ/mol per atom)

### TeN3S2Cl5
Space group P2_1/c (No. 14), 88 atoms in the conventional cell
Cell: a = 15.572 Å, b = 6.921 Å, c = 19.290 Å, β = 100.86 °
Te ×4 at 0.9636 0.9223 0.1477; neighbours 5 Cl at 2.32–2.57 Å
Te ×4 at 0.5460 0.5610 0.4058; neighbours 5 Cl at 2.32–2.76 Å
S ×4 at 0.3714 0.4032 0.8456; neighbours 1 N at 1.61 Å, 1 S at 2.00 Å
S ×4 at 0.1793 0.1342 0.6750; neighbours 1 N at 1.62 Å, 1 S at 2.00 Å
S ×4 at 0.3266 0.0007 0.4298; neighbours 1 N at 1.61 Å, 1 S at 2.00 Å
S ×4 at 0.8444 0.8235 0.4294; neighbours 1 N at 1.61 Å, 1 S at 2.00 Å
N ×4 at 0.7916 0.0142 0.4454; neighbours 1 N at 1.31 Å, 1 S at 1.61 Å
N ×4 at 0.7649 0.0610 0.3288; neighbours 1 N at 1.31 Å, 1 S at 1.62 Å
N ×4 at 0.7107 0.9858 0.7100; neighbours 1 N at 1.31 Å, 1 S at 1.61 Å
N ×4 at 0.7713 0.0774 0.6847; neighbours 2 N at 1.31 Å
N ×4 at 0.2458 0.8829 0.6088; neighbours 2 N at 1.31 Å
N ×4 at 0.2396 0.5935 0.8840; neighbours 1 N at 1.31 Å, 1 S at 1.61 Å
Cl ×4 at 0.4183 0.3494 0.1502; neighbours 1 Te at 2.38 Å
Cl ×4 at 0.0769 0.9011 0.9558; neighbours 1 Te at 2.32 Å
Cl ×4 at 0.1226 0.9489 0.1370; neighbours 1 Te at 2.53 Å
Cl ×4 at 0.0435 0.3816 0.9195; neighbours 1 Te at 2.46 Å
Cl ×4 at 0.8068 0.5981 0.6563; neighbours 1 Te at 2.48 Å
Cl ×4 at 0.3931 0.9177 0.8345; neighbours 1 Te at 2.52 Å
Cl ×4 at 0.5811 0.3637 0.3178; neighbours 1 Te at 2.32 Å
Cl ×4 at 0.4942 0.7718 0.5282; neighbours 1 Te at 2.76 Å
Cl ×4 at 0.3028 0.4550 0.5261; neighbours 1 Te at 2.47 Å
Cl ×4 at 0.0187 0.7477 0.2873; neighbours 1 Te at 2.57 Å
Volume 255.2 Å³ per formula unit, formation energy -15 kJ/mol

### TiN5S4Cl5
Space group P2_1/c (No. 14), 60 atoms in the conventional cell
Cell: a = 6.566 Å, b = 16.137 Å, c = 11.034 Å, β = 97.79 °
Ti ×4 at 0.6228 0.0192 0.1622; neighbours 6 Cl at 2.24–2.46 Å
S ×4 at 0.0232 0.2238 0.0210; neighbours 3 N at 1.60–1.69 Å
S ×4 at 0.1683 0.6522 0.8650; neighbours 3 N at 1.61–1.69 Å
S ×4 at 0.6166 0.2298 0.4269; neighbours 2 N at 1.55 Å
S ×4 at 0.1368 0.1095 0.4882; neighbours 2 N at 1.55 Å
N ×4 at 0.1654 0.2970 0.9621; neighbours 2 S at 1.55–1.69 Å
N ×4 at 0.1823 0.7239 0.5899; neighbours 2 S at 1.55–1.69 Å
N ×4 at 0.9546 0.2386 0.6439; neighbours 2 S at 1.60 Å
N ×4 at 0.3774 0.8356 0.4695; neighbours 2 S at 1.55–1.68 Å
N ×4 at 0.9595 0.4173 0.0592; neighbours 2 S at 1.55–1.69 Å
Cl ×4 at 0.4923 0.1534 0.1434; neighbours 1 Ti at 2.33 Å
Cl ×4 at 0.2932 0.9737 0.0477; neighbours 2 Ti at 2.46 Å
Cl ×4 at 0.7247 0.8823 0.1720; neighbours 1 Ti at 2.31 Å
Cl ×4 at 0.5018 0.5059 0.1581; neighbours 1 Ti at 2.26 Å
Cl ×4 at 0.0587 0.9344 0.7752; neighbours 1 Ti at 2.24 Å
Volume 289.6 Å³ per formula unit, formation energy -192 kJ/mol

### TiN4S4Cl4
Space group P2_1/c (No. 14), 52 atoms in the conventional cell
Cell: a = 10.876 Å, b = 8.144 Å, c = 14.248 Å, β = 127.73 °
Ti ×4 at 0.2507 0.2650 0.3435; neighbours 4 Cl at 2.22–2.32 Å, 2 N at 2.24–2.26 Å
S ×4 at 0.7806 0.5192 0.4735; neighbours 2 N at 1.59–1.65 Å
S ×4 at 0.2081 0.6884 0.0174; neighbours 2 N at 1.61 Å
S ×4 at 0.4667 0.6377 0.6808; neighbours 2 N at 1.61–1.66 Å
S ×4 at 0.3512 0.6658 0.4479; neighbours 2 N at 1.63–1.65 Å
N ×4 at 0.5086 0.6546 0.5871; neighbours 2 S at 1.65 Å, 1 Ti at 2.26 Å
N ×4 at 0.2636 0.0045 0.9344; neighbours 2 S at 1.63–1.65 Å, 1 Ti at 2.24 Å
N ×4 at 0.1186 0.6417 0.4981; neighbours 2 S at 1.59–1.62 Å
N ×4 at 0.3652 0.7001 0.1525; neighbours 2 S at 1.61 Å
Cl ×4 at 0.9847 0.7328 0.2052; neighbours 1 Ti at 2.22 Å
Cl ×4 at 0.8233 0.5783 0.8145; neighbours 1 Ti at 2.26 Å
Cl ×4 at 0.7356 0.5306 0.2305; neighbours 1 Ti at 2.23 Å
Cl ×4 at 0.6203 0.6540 0.9684; neighbours 1 Ti at 2.32 Å
Volume 249.5 Å³ per formula unit, formation energy -326 kJ/mol

### VN3S2Cl2
Space group P-1 (No. 2), 16 atoms in the conventional cell
Cell: a = 5.655 Å, b = 7.240 Å, c = 7.731 Å, α = 90.78 °, β = 98.78 °, γ = 108.37 °
V ×2 at 0.2545 0.0166 0.1367; neighbours 3 N at 1.73–2.26 Å, 3 Cl at 2.27–2.46 Å
S ×2 at 0.2304 0.3090 0.7979; neighbours 2 N at 1.57 Å
S ×2 at 0.2325 0.7295 0.4341; neighbours 2 N at 1.58–1.60 Å
N ×2 at 0.9374 0.6333 0.3596; neighbours 2 S at 1.57–1.60 Å
N ×2 at 0.6530 0.0976 0.6830; neighbours 1 S at 1.58 Å, 1 V at 1.73 Å
N ×2 at 0.9178 0.8716 0.1060; neighbours 1 S at 1.58 Å, 2 V at 1.84–2.26 Å
Cl ×2 at 0.7351 0.7050 0.7197; neighbours 1 V at 2.27 Å
Cl ×2 at 0.6666 0.2095 0.0648; neighbours 2 V at 2.43–2.46 Å
Volume 148.1 Å³ per formula unit, formation energy -159 kJ/mol

### WN3S2Cl3
Space group P2_1/c (No. 14), 36 atoms in the conventional cell
Cell: a = 7.383 Å, b = 9.145 Å, c = 12.602 Å, β = 121.77 °
W ×4 at 0.5154 0.1334 0.9103; neighbours 3 N at 1.78–2.26 Å, 3 Cl at 2.32–2.38 Å
S ×4 at 0.7505 0.9252 0.6172; neighbours 2 N at 1.60–1.61 Å
S ×4 at 0.7570 0.8039 0.9610; neighbours 2 N at 1.55–1.60 Å
N ×4 at 0.3849 0.0935 0.0076; neighbours 1 S at 1.60 Å, 2 W at 1.95–2.26 Å
N ×4 at 0.6026 0.8098 0.6341; neighbours 1 S at 1.61 Å, 1 W at 1.78 Å
N ×4 at 0.8089 0.6517 0.0253; neighbours 2 S at 1.55–1.60 Å
Cl ×4 at 0.7311 0.1057 0.8223; neighbours 1 W at 2.38 Å
Cl ×4 at 0.8339 0.2849 0.5868; neighbours 1 W at 2.35 Å
Cl ×4 at 0.2594 0.4892 0.2324; neighbours 1 W at 2.32 Å
Volume 180.8 Å³ per formula unit, formation energy -151 kJ/mol

### SbN2Cl5
Space group C2/m (No. 12), 32 atoms in the conventional cell
Cell: a = 12.064 Å, b = 7.211 Å, c = 11.067 Å, β = 103.72 °
Sb ×4 at 0.1415 0.0000 0.7561; neighbours 5 Cl at 2.27–2.32 Å
N ×4 at 0.7981 0.0000 0.8607
N ×4 at 0.4198 0.0000 0.6159
Cl ×8 at 0.6599 0.2771 0.6105; neighbours 1 Sb at 2.32 Å
Cl ×8 at 0.5455 0.2779 0.8444; neighbours 1 Sb at 2.32 Å
Cl ×4 at 0.3168 0.0000 0.8879; neighbours 1 Sb at 2.27 Å
Volume 233.8 Å³ per formula unit, formation energy 502 kJ/mol

### SbNSe2Cl8
Space group Pna2_1 (No. 33), 144 atoms in the conventional cell
Cell: a = 14.554 Å, b = 37.109 Å, c = 6.973 Å
Sb ×4 at 0.4433 0.2380 0.8459; neighbours 6 Cl at 2.34–2.41 Å
Sb ×4 at 0.9825 0.0903 0.2184; neighbours 6 Cl at 2.34–2.38 Å
Sb ×4 at 0.4932 0.0805 0.3490; neighbours 6 Cl at 2.36 Å
Se ×4 at 0.6317 0.1946 0.3926; neighbours 1 N at 1.71 Å, 1 Cl at 2.16 Å
Se ×4 at 0.7250 0.2636 0.2623; neighbours 1 N at 1.73 Å, 1 Cl at 2.13 Å
Se ×4 at 0.6710 0.0315 0.8550; neighbours 1 N at 1.70 Å, 1 Cl at 2.15 Å
Se ×4 at 0.7988 0.0928 0.7105; neighbours 1 N at 1.72 Å, 1 Cl at 2.13 Å
Se ×4 at 0.1684 0.0666 0.6912; neighbours 1 N at 1.73 Å, 1 Cl at 2.13 Å
Se ×4 at 0.3116 0.1186 0.8536; neighbours 1 N at 1.71 Å, 1 Cl at 2.15 Å
N ×4 at 0.6360 0.2405 0.3730; neighbours 2 Se at 1.71–1.73 Å
N ×4 at 0.7055 0.0750 0.8291; neighbours 2 Se at 1.70–1.72 Å
N ×4 at 0.2704 0.0764 0.8068; neighbours 2 Se at 1.71–1.73 Å
Cl ×4 at 0.7599 0.1785 0.2639; neighbours 1 Se at 2.16 Å
Cl ×4 at 0.6675 0.3161 0.2792; neighbours 1 Se at 2.13 Å
Cl ×4 at 0.7739 0.9998 0.7117; neighbours 1 Se at 2.15 Å
Cl ×4 at 0.7696 0.1482 0.7607; neighbours 1 Se at 2.13 Å
Cl ×4 at 0.1776 0.0096 0.7153; neighbours 1 Se at 2.13 Å
Cl ×4 at 0.2057 0.1529 0.7406; neighbours 1 Se at 2.15 Å
Cl ×4 at 0.5888 0.2109 0.8977; neighbours 1 Sb at 2.37 Å
Cl ×4 at 0.3778 0.1898 0.0326; neighbours 1 Sb at 2.41 Å
Cl ×4 at 0.2932 0.2601 0.7883; neighbours 1 Sb at 2.37 Å
Cl ×4 at 0.5084 0.2860 0.6759; neighbours 1 Sb at 2.34 Å
Cl ×4 at 0.4536 0.2702 0.1355; neighbours 1 Sb at 2.35 Å
Cl ×4 at 0.4285 0.2025 0.5626; neighbours 1 Sb at 2.38 Å
Cl ×4 at 0.1454 0.0922 0.2118; neighbours 1 Sb at 2.37 Å
Cl ×4 at 0.9903 0.0426 0.4457; neighbours 1 Sb at 2.38 Å
Cl ×4 at 0.8201 0.0865 0.2276; neighbours 1 Sb at 2.37 Å
Cl ×4 at 0.9769 0.1379 0.9982; neighbours 1 Sb at 2.34 Å
Cl ×4 at 0.9801 0.1313 0.4792; neighbours 1 Sb at 2.37 Å
Cl ×4 at 0.9822 0.0475 0.9663; neighbours 1 Sb at 2.37 Å
Cl ×4 at 0.3558 0.1148 0.3474; neighbours 1 Sb at 2.37 Å
Cl ×4 at 0.5659 0.1226 0.1454; neighbours 1 Sb at 2.36 Å
Cl ×4 at 0.6280 0.0445 0.3595; neighbours 1 Sb at 2.37 Å
Cl ×4 at 0.4212 0.0376 0.5529; neighbours 1 Sb at 2.38 Å
Cl ×4 at 0.5427 0.1135 0.6197; neighbours 1 Sb at 2.36 Å
Cl ×4 at 0.4441 0.0485 0.0738; neighbours 1 Sb at 2.37 Å
Volume 313.8 Å³ per formula unit, formation energy -487 kJ/mol

### SbN2Se3Cl7
Space group P1 (No. 1), 26 atoms in the conventional cell
Cell: a = 6.873 Å, b = 6.986 Å, c = 14.892 Å, α = 89.86 °, β = 86.29 °, γ = 68.47 °
Sb ×1 at 0.0175 0.1245 0.4976; neighbours 6 Cl at 2.36–2.40 Å
Sb ×1 at 0.9990 0.9992 0.0003; neighbours 6 Cl at 2.36–2.38 Å
Se ×1 at 0.6813 0.7997 0.3420; neighbours 2 N at 1.71–1.77 Å
Se ×1 at 0.6115 0.3477 0.7391; neighbours 1 N at 1.72 Å, 1 Cl at 2.26 Å, 1 Se at 2.43 Å
Se ×1 at 0.9035 0.5017 0.1876; neighbours 1 N at 1.74 Å, 1 Se at 2.44 Å
Se ×1 at 0.1677 0.4396 0.8124; neighbours 2 N at 1.72–1.77 Å
Se ×1 at 0.3536 0.5205 0.6329; neighbours 1 N at 1.74 Å, 1 Se at 2.43 Å
Se ×1 at 0.5319 0.6908 0.1705; neighbours 1 N at 1.72 Å, 1 Cl at 2.26 Å, 1 Se at 2.44 Å
N ×1 at 0.4402 0.2975 0.8163; neighbours 2 Se at 1.72–1.77 Å
N ×1 at 0.4936 0.8590 0.2597; neighbours 2 Se at 1.72–1.77 Å
N ×1 at 0.8989 0.6103 0.2928; neighbours 2 Se at 1.71–1.74 Å
N ×1 at 0.1404 0.5488 0.7083; neighbours 2 Se at 1.72–1.74 Å
Cl ×1 at 0.7232 0.3258 0.0067; neighbours 1 Sb at 2.37 Å
Cl ×1 at 0.8262 0.4670 0.5560; neighbours 1 Sb at 2.40 Å
Cl ×1 at 0.9711 0.9791 0.1594; neighbours 1 Sb at 2.37 Å
Cl ×1 at 0.2741 0.6733 0.9910; neighbours 1 Sb at 2.36 Å
Cl ×1 at 0.2695 0.2373 0.4250; neighbours 1 Sb at 2.36 Å
Cl ×1 at 0.1973 0.7853 0.4401; neighbours 1 Sb at 2.37 Å
Cl ×1 at 0.0327 0.0166 0.8408; neighbours 1 Sb at 2.38 Å
Cl ×1 at 0.6439 0.6374 0.7911; neighbours 1 Se at 2.26 Å
Cl ×1 at 0.2102 0.0543 0.6278; neighbours 1 Sb at 2.37 Å
Cl ×1 at 0.7649 0.0085 0.5717; neighbours 1 Sb at 2.38 Å
Cl ×1 at 0.2387 0.1664 0.0139; neighbours 1 Sb at 2.36 Å
Cl ×1 at 0.8119 0.2085 0.3721; neighbours 1 Sb at 2.36 Å
Cl ×1 at 0.4177 0.4437 0.2231; neighbours 1 Se at 2.26 Å
Cl ×1 at 0.7581 0.8343 0.9856; neighbours 1 Sb at 2.36 Å
Volume 331.8 Å³ per formula unit, formation energy -279 kJ/mol